# B2S3 with sulfides of the alkaline earth metals (computed, ±15 kJ/mol)

| element | reaction | energy per formula unit of product (kJ/mol) |
| --- | --- | --- |
| Ca | CaS + B2S3 = CaB2S4 | 20 |
| Sr | SrS + B2S3 = SrB2S4 | -21 |
| Ba | BaS + B2S3 = BaB2S4 | -54 |